# Crystal structures (computed, from a machine-learned potential, ±1.2 kcal/mol per atom)

### Mg6NiSn
Space group Amm2 (No. 38), 16 atoms in the conventional cell
Cell: a = 4.277 Å, b = 6.140 Å, c = 12.108 Å
Mg ×2 at 0.5000 0.5000 0.5579; neighbours 9 Mg at 3.01–3.25 Å, 2 Ni at 3.07 Å, 1 Sn at 3.13 Å
Mg ×2 at 0.5000 0.0000 0.3267; neighbours 1 Ni at 2.89 Å, 9 Mg at 2.96–3.25 Å, 2 Sn at 3.09 Å
Mg ×4 at 0.0000 0.7624 0.4444; neighbours 8 Mg at 2.86–3.22 Å, 2 Ni at 2.97 Å, 2 Sn at 3.20 Å
Mg ×4 at 0.0000 0.2597 0.1806; neighbours 8 Mg at 2.86–3.20 Å, 2 Ni at 2.95 Å, 2 Sn at 2.97 Å
Ni ×2 at 0.5000 0.0000 0.5650; neighbours 1 Sn at 2.84 Å, 11 Mg at 2.89–3.07 Å
Sn ×2 at 0.5000 0.5000 0.2996; neighbours 1 Ni at 2.84 Å, 11 Mg at 2.97–3.20 Å
Volume 159.0 Å³ per formula unit, formation energy -8 kcal/mol

---

### PdC2S2O8F2
Space group P2_1/c (No. 14), 60 atoms in the conventional cell
Cell: a = 7.281 Å, b = 14.708 Å, c = 10.796 Å, β = 131.16 °
Pd ×4 at 0.2692 0.8588 0.7985; neighbours 2 C at 1.93 Å, 2 O at 2.00 Å
C ×4 at 0.5289 0.2468 0.0825; neighbours 1 O at 1.12 Å, 1 Pd at 1.93 Å
C ×4 at 0.5255 0.3964 0.7457; neighbours 1 O at 1.12 Å, 1 Pd at 1.93 Å
S ×4 at 0.1007 0.4409 0.2202; neighbours 3 O at 1.42–1.49 Å, 1 F at 1.56 Å
S ×4 at 0.1260 0.8151 0.0032; neighbours 3 O at 1.42–1.48 Å, 1 F at 1.56 Å
O ×4 at 0.9403 0.7787 0.9977; neighbours 1 S at 1.42 Å
O ×4 at 0.4191 0.3096 0.0163; neighbours 1 C at 1.12 Å
O ×4 at 0.7503 0.9303 0.1068; neighbours 1 S at 1.42 Å
O ×4 at 0.1091 0.6144 0.8881; neighbours 1 S at 1.42 Å
O ×4 at 0.5918 0.5775 0.2294; neighbours 1 C at 1.12 Å
O ×4 at 0.6325 0.2798 0.3792; neighbours 1 S at 1.43 Å
O ×4 at 0.0409 0.5376 0.1650; neighbours 1 S at 1.49 Å, 1 Pd at 2.00 Å
O ×4 at 0.9582 0.1756 0.1643; neighbours 1 S at 1.48 Å, 1 Pd at 2.01 Å
F ×4 at 0.2720 0.0832 0.6855; neighbours 1 S at 1.56 Å
F ×4 at 0.8496 0.0833 0.9462; neighbours 1 S at 1.56 Å
Volume 217.6 Å³ per formula unit, formation energy -436 kcal/mol

---

### K3TlF6
Space group P-1 (No. 2), 80 atoms in the conventional cell
Cell: a = 12.377 Å, b = 12.389 Å, c = 12.409 Å, α = 119.25 °, β = 118.32 °, γ = 91.84 °
K ×2 at 0.8749 0.6503 0.8008; neighbours 8 F at 2.60–3.29 Å
K ×2 at 0.3470 0.0758 0.6972; neighbours 8 F at 2.59–3.36 Å
K ×2 at 0.7131 0.7459 0.0078; neighbours 8 F at 2.53–3.21 Å
K ×2 at 0.7612 0.2928 0.5045; neighbours 8 F at 2.52–3.19 Å
K ×2 at 0.7035 0.7110 0.4660; neighbours 8 F at 2.47–3.40 Å
K ×2 at 0.2578 0.7655 0.9697; neighbours 7 F at 2.47–2.83 Å
K ×2 at 0.6544 0.3466 0.7760; neighbours 9 F at 2.62–3.17 Å
K ×2 at 0.0679 0.8742 0.7229; neighbours 9 F at 2.61–3.29 Å
K ×2 at 0.6241 0.8729 0.7501; neighbours 6 F at 2.61–2.70 Å
K ×2 at 0.1190 0.3722 0.7528; neighbours 9 F at 2.70–3.41 Å
K ×2 at 0.6217 0.3720 0.2475; neighbours 8 F at 2.55–3.15 Å
K ×2 at 0.1258 0.8755 0.2488; neighbours 8 F at 2.77–2.95 Å
Tl ×1 at 0.0000 0.5000 0.5000; neighbours 6 F at 2.13–2.16 Å
Tl ×1 at 0.0000 0.0000 0.0000; neighbours 6 F at 2.11–2.18 Å
Tl ×1 at 0.0000 0.5000 0.0000; neighbours 6 F at 2.12–2.17 Å
Tl ×1 at 0.5000 0.5000 0.5000; neighbours 6 F at 2.13–2.16 Å
Tl ×1 at 0.5000 0.0000 0.5000; neighbours 6 F at 2.11–2.18 Å
Tl ×1 at 0.5000 0.5000 0.0000; neighbours 6 F at 2.13–2.16 Å
Tl ×1 at 0.5000 0.0000 0.0000; neighbours 6 F at 2.13–2.16 Å
Tl ×1 at 0.0000 0.0000 0.5000; neighbours 6 F at 2.12–2.17 Å
F ×2 at 0.8335 0.3202 0.3218; neighbours 1 Tl at 2.16 Å, 4 K at 2.55–2.95 Å
F ×2 at 0.9054 0.8821 0.0326; neighbours 1 Tl at 2.14 Å, 4 K at 2.67–2.91 Å
F ×2 at 0.1085 0.6470 0.0099; neighbours 1 Tl at 2.15 Å, 5 K at 2.69–3.41 Å
F ×2 at 0.4785 0.6547 0.4689; neighbours 1 Tl at 2.13 Å, 4 K at 2.67–3.19 Å
F ×2 at 0.8408 0.5767 0.9569; neighbours 1 Tl at 2.17 Å, 4 K at 2.63–3.11 Å
F ×2 at 0.8802 0.6159 0.4587; neighbours 1 Tl at 2.16 Å, 4 K at 2.54–3.15 Å
F ×2 at 0.0728 0.8480 0.9230; neighbours 1 Tl at 2.11 Å, 3 K at 2.47–2.63 Å
F ×2 at 0.6824 0.5173 0.5169; neighbours 1 Tl at 2.16 Å, 4 K at 2.57–2.93 Å
F ×2 at 0.8429 0.8954 0.7646; neighbours 1 Tl at 2.18 Å, 5 K at 2.62–3.29 Å
F ×2 at 0.9066 0.3561 0.7682; neighbours 1 Tl at 2.12 Å, 4 K at 2.52–3.17 Å
F ×2 at 0.9702 0.5038 0.6572; neighbours 1 Tl at 2.13 Å, 3 K at 2.61–2.73 Å
F ×2 at 0.6041 0.6539 0.7342; neighbours 1 Tl at 2.15 Å, 4 K at 2.53–3.06 Å
F ×2 at 0.3499 0.8756 0.4705; neighbours 1 Tl at 2.14 Å, 4 K at 2.68–2.92 Å
F ×2 at 0.4944 0.5104 0.1760; neighbours 1 Tl at 2.16 Å, 4 K at 2.56–2.95 Å
F ×2 at 0.4963 0.1627 0.9780; neighbours 1 Tl at 2.16 Å, 4 K at 2.58–2.91 Å
F ×2 at 0.1366 0.0944 0.4858; neighbours 1 Tl at 2.15 Å, 4 K at 2.69–2.84 Å
F ×2 at 0.3135 0.9873 0.9678; neighbours 1 Tl at 2.13 Å, 4 K at 2.69–3.21 Å
F ×2 at 0.4298 0.1533 0.5816; neighbours 1 Tl at 2.11 Å, 3 K at 2.47–2.62 Å
F ×2 at 0.6556 0.4198 0.0438; neighbours 1 Tl at 2.16 Å, 4 K at 2.53–3.06 Å
F ×2 at 0.1222 0.8876 0.5495; neighbours 1 Tl at 2.17 Å, 4 K at 2.61–3.21 Å
F ×2 at 0.3451 0.3146 0.8404; neighbours 1 Tl at 2.13 Å, 4 K at 2.61–3.40 Å
F ×2 at 0.4224 0.8647 0.7674; neighbours 1 Tl at 2.15 Å, 4 K at 2.52–3.18 Å
F ×2 at 0.6342 0.0761 0.7343; neighbours 1 Tl at 2.18 Å, 5 K at 2.62–3.36 Å
F ×2 at 0.0861 0.1437 0.7301; neighbours 1 Tl at 2.12 Å, 4 K at 2.53–3.29 Å
Volume 171.6 Å³ per formula unit, formation energy -606 kcal/mol

---

### LiFe3SiPO8
Space group P2_1/m (No. 11), 28 atoms in the conventional cell
Cell: a = 4.742 Å, b = 6.010 Å, c = 10.329 Å, β = 90.45 °
Li ×2 at 0.0000 0.0000 0.5000; neighbours 6 O at 2.07–2.19 Å
Fe ×2 at 0.0297 0.2500 0.2251; neighbours 6 O at 2.03–2.26 Å
Fe ×2 at 0.4911 0.2500 0.7147; neighbours 6 O at 2.07–2.24 Å
Fe ×2 at 0.5000 0.5000 0.0000; neighbours 6 O at 2.10–2.21 Å
Si ×2 at 0.9307 0.2500 0.9020; neighbours 4 O at 1.62–1.65 Å
P ×2 at 0.5829 0.2500 0.4061; neighbours 4 O at 1.52–1.55 Å
O ×2 at 0.7964 0.2500 0.0484; neighbours 1 Si at 1.65 Å, 3 Fe at 2.11 Å
O ×2 at 0.7141 0.2500 0.5431; neighbours 1 P at 1.54 Å, 1 Fe at 2.07 Å, 2 Li at 2.07 Å
O ×2 at 0.2621 0.2500 0.4078; neighbours 1 P at 1.52 Å, 2 Li at 2.17 Å, 1 Fe at 2.18 Å
O ×2 at 0.2718 0.2500 0.9038; neighbours 1 Si at 1.62 Å, 3 Fe at 2.10–2.22 Å
O ×4 at 0.7110 0.0457 0.3355; neighbours 1 P at 1.55 Å, 2 Fe at 2.08–2.26 Å, 1 Li at 2.19 Å
O ×4 at 0.7828 0.4640 0.8324; neighbours 1 Si at 1.63 Å, 3 Fe at 2.03–2.24 Å
Volume 147.2 Å³ per formula unit, formation energy -741 kcal/mol